Crystal structures (computed, from a machine-learned potential, ±0.05 eV/atom)

MgCrTiV2O10
Space group P-4m2 (No. 115), 15 atoms in the conventional cell
Cell: a = 6.400 Å, c = 5.376 Å
Mg ×1 at 0.0000 0.0000 0.5000; neighbours 4 O at 1.99 Å
Ti ×1 at 0.5000 0.5000 0.0000; neighbours 4 O at 1.82 Å
V ×2 at 0.0000 0.5000 0.1246; neighbours 5 O at 1.59–1.97 Å
Cr ×1 at 0.0000 0.0000 0.0000; neighbours 4 O at 1.76 Å
O ×4 at 0.7968 0.0000 0.7790; neighbours 1 Cr at 1.76 Å, 1 V at 1.97 Å, 1 Mg at 1.99 Å
O ×2 at 0.0000 0.5000 0.8280; neighbours 1 V at 1.59 Å
O ×4 at 0.2733 0.5000 0.2047; neighbours 1 V at 1.80 Å, 1 Ti at 1.82 Å
Volume 220.2 Å³ per formula unit, formation energy -2.357 eV/atom

La2MnTiO6
Space group P2_1/c (No. 14), 20 atoms in the conventional cell
Cell: a = 5.575 Å, b = 5.706 Å, c = 9.680 Å, β = 125.10 °
La ×4 at 0.7407 0.5474 0.2508; neighbours 10 O at 2.39–3.32 Å
Ti ×2 at 0.5000 0.5000 0.5000; neighbours 6 O at 1.95–1.97 Å
Mn ×2 at 0.0000 0.5000 0.0000; neighbours 6 O at 2.14–2.16 Å
O ×4 at 0.8265 0.9731 0.2382; neighbours 1 Ti at 1.96 Å, 1 Mn at 2.14 Å, 4 La at 2.39–3.32 Å
O ×4 at 0.6437 0.7183 0.9510; neighbours 1 Ti at 1.97 Å, 1 Mn at 2.15 Å, 3 La at 2.43–2.80 Å
O ×4 at 0.7367 0.3057 0.4552; neighbours 1 Ti at 1.95 Å, 1 Mn at 2.16 Å, 3 La at 2.42–2.78 Å
Volume 125.9 Å³ per formula unit, formation energy -3.387 eV/atom

LiBH2
Space group Pnma (No. 62), 16 atoms in the conventional cell
Cell: a = 5.835 Å, b = 3.101 Å, c = 6.320 Å
Li ×4 at 0.2902 0.7500 0.2876; neighbours 7 H at 1.93–2.21 Å, 4 B at 2.30–2.60 Å
B ×4 at 0.9444 0.7500 0.5470; neighbours 2 H at 1.25 Å, 2 B at 1.78 Å, 4 Li at 2.30–2.60 Å
H ×4 at 0.9430 0.7500 0.7449; neighbours 1 B at 1.25 Å, 4 Li at 2.07–2.21 Å
H ×4 at 0.2315 0.7500 0.9873; neighbours 1 B at 1.26 Å, 3 Li at 1.93–2.00 Å
Volume 28.6 Å³ per formula unit, formation energy -0.328 eV/atom

MgV6O5F19
Space group P1 (No. 1), 31 atoms in the conventional cell
Cell: a = 5.442 Å, b = 5.451 Å, c = 13.603 Å, α = 101.38 °, β = 90.36 °, γ = 92.10 °
Mg ×1 at 0.2618 0.1546 0.8156; neighbours 5 F at 1.87–2.12 Å
V ×1 at 0.9399 0.0786 0.0267; neighbours 2 O at 1.60–2.50 Å, 4 F at 1.77–2.00 Å
V ×1 at 0.4716 0.7805 0.6359; neighbours 1 O at 1.64 Å, 5 F at 1.76–2.15 Å
V ×1 at 0.0248 0.5839 0.3323; neighbours 2 O at 1.58–2.13 Å, 4 F at 1.73–2.36 Å
V ×1 at 0.4657 0.5711 0.0305; neighbours 2 O at 1.57–2.21 Å, 4 F at 1.72–1.90 Å
V ×1 at 0.9811 0.3191 0.6365; neighbours 5 F at 1.69–2.02 Å, 1 O at 1.97 Å
V ×1 at 0.5040 0.0880 0.3332; neighbours 2 O at 1.59–2.25 Å, 4 F at 1.73–2.20 Å
O ×1 at 0.2087 0.3662 0.3342; neighbours 2 V at 1.58–2.25 Å
O ×1 at 0.3058 0.8673 0.3365; neighbours 2 V at 1.59–2.13 Å
O ×1 at 0.2778 0.7833 0.0309; neighbours 2 V at 1.57–2.50 Å
O ×1 at 0.7250 0.2634 0.0143; neighbours 2 V at 1.60–2.21 Å
O ×1 at 0.2618 0.5598 0.6419; neighbours 2 V at 1.64–1.97 Å
F ×1 at 0.2337 0.3102 0.0382; neighbours 2 V at 1.89–1.99 Å
F ×1 at 0.7323 0.4268 0.3288; neighbours 2 V at 1.78–2.20 Å
F ×1 at 0.0536 0.9833 0.8906; neighbours 1 Mg at 1.87 Å, 1 V at 1.93 Å
F ×1 at 0.5165 0.7782 0.5079; neighbours 1 V at 1.76 Å
F ×1 at 0.0257 0.6132 0.2077; neighbours 1 V at 1.73 Å
F ×1 at 0.5010 0.9095 0.7784; neighbours 1 Mg at 1.90 Å, 1 V at 1.93 Å
F ×1 at 0.0146 0.7256 0.4588; neighbours 1 V at 1.74 Å
F ×1 at 0.5354 0.6037 0.1558; neighbours 1 V at 1.72 Å
F ×1 at 0.2235 0.0605 0.6573; neighbours 2 V at 2.02–2.05 Å, 1 Mg at 2.12 Å
F ×1 at 0.7230 0.1000 0.6478; neighbours 2 V at 1.84–2.15 Å
F ×1 at 0.7820 0.9346 0.3330; neighbours 2 V at 1.76–2.36 Å
F ×1 at 0.4451 0.4328 0.8911; neighbours 1 V at 1.90 Å, 1 Mg at 1.90 Å
F ×1 at 0.0129 0.2300 0.5114; neighbours 1 V at 1.69 Å
F ×1 at 0.4826 0.1134 0.2086; neighbours 1 V at 1.73 Å
F ×1 at 0.0191 0.3757 0.7743; neighbours 1 V at 1.85 Å, 1 Mg at 1.97 Å
F ×1 at 0.5070 0.2471 0.4577; neighbours 1 V at 1.74 Å
F ×1 at 0.9738 0.0686 0.1557; neighbours 1 V at 1.77 Å
F ×1 at 0.7478 0.7531 0.0046; neighbours 2 V at 1.87–2.00 Å
F ×1 at 0.7674 0.5800 0.6411; neighbours 2 V at 1.86–1.99 Å
Volume 395.3 Å³ per formula unit, formation energy -2.790 eV/atom